Polymorphs of Fe10O19F (computed, from a machine-learned potential, ±5 kcal/mol)

A) Amm2, 292.9 Å³ per formula unit, relative energy 0.0 kcal/mol; a = 14.271 Å, b = 6.355 Å, c = 6.459 Å
   Fe: 5 to 6 O at 1.82–2.02 Å, 0 to 1 F at 2.06 Å
   O: 3 Fe at 1.82–2.02 Å
   F: 3 Fe at 2.06 Å

B) P1, 296.1 Å³ per formula unit, relative energy 0.3 kcal/mol; a = 4.588 Å, b = 5.374 Å, c = 12.171 Å, α = 99.3 °, β = 90.5 °, γ = 90.7 °
   Fe: 5 to 6 O at 1.80–2.13 Å, 0 to 1 F at 1.99–2.11 Å
   O: 3 Fe at 1.80–2.13 Å
   F: 3 Fe at 1.99–2.11 Å